# Isostructural X3PdH5, X = K, Rb and Cs, P4/mbm (No. 127) (calculated, from a machine-learned potential, ±5 kJ/mol per atom)

| compound | a (Å) | c (Å) | volume per formula unit (Å³) | energy of formation (kJ/mol) |
| --- | --- | --- | --- | --- |
| K3PdH5 | 7.267 | 5.742 | 151.6 | -256 |
| Rb3PdH5 | 7.630 | 5.954 | 173.3 | -247 |
| Cs3PdH5 | 7.997 | 6.230 | 199.2 | -258 |

* * *

# Relaxed crystal structures

### Pd2InGa
Space group P4/mmm (No. 123), 4 atoms in the conventional cell
Cell: a = 4.430 Å, c = 3.171 Å
In ×1 at 0.0000 0.0000 0.0000
Ga ×1 at 0.5000 0.5000 0.0000
Pd ×2 at 0.0000 0.5000 0.5000
Volume 62.2 Å³ per formula unit, formation energy -245 kJ/mol

### CaV3P4O14
Space group P2_1/c (No. 14), 44 atoms in the conventional cell
Cell: a = 7.432 Å, b = 7.629 Å, c = 9.493 Å, β = 111.58 °
Ca ×2 at 0.0000 0.0000 0.0000
V ×4 at 0.6854 0.1306 0.5251
V ×2 at 0.5000 0.0000 0.0000
P ×4 at 0.0960 0.9334 0.7043
P ×4 at 0.3719 0.2055 0.6886
O ×4 at 0.3211 0.3778 0.6052
O ×4 at 0.7761 0.3842 0.6314
O ×4 at 0.1192 0.8047 0.5914
O ×4 at 0.1704 0.1203 0.6732
O ×4 at 0.8948 0.5273 0.1980
O ×4 at 0.5169 0.7838 0.1424
O ×4 at 0.4647 0.4195 0.1112
Volume 250.3 Å³ per formula unit, formation energy -5642 kJ/mol

### LiBaMg6
Space group Pm (No. 6), 8 atoms in the conventional cell
Cell: a = 5.628 Å, b = 5.078 Å, c = 7.741 Å, β = 99.36 °
Ba ×1 at 0.6527 0.0000 0.4569
Li ×1 at 0.1668 0.0000 0.1691
Mg ×1 at 0.1623 0.0000 0.7971
Mg ×1 at 0.6820 0.0000 0.9833
Mg ×1 at 0.3820 0.5000 0.0256
Mg ×1 at 0.9269 0.5000 0.2009
Mg ×1 at 0.2189 0.5000 0.5740
Mg ×1 at 0.8084 0.5000 0.7931
Volume 218.3 Å³ per formula unit, formation energy 7 kJ/mol

### Co3Zn
Space group I4/mmm (No. 139), 8 atoms in the conventional cell
Cell: a = 3.588 Å, c = 7.115 Å
Zn ×2 at 0.0000 0.0000 0.0000
Co ×4 at 0.0000 0.5000 0.2500
Co ×2 at 0.0000 0.0000 0.5000
Volume 45.8 Å³ per formula unit, formation energy 11 kJ/mol